## Crystal structures (calculated, ±0.03 eV per atom)

Li3Co4O4F3
Space group I4/mmm (No. 139), 28 atoms in the conventional cell
Cell: a = 2.943 Å, c = 29.154 Å
Li ×4; neighbours 5 F at 1.96–2.08 Å, 1 O at 2.07 Å
Li ×2; neighbours 6 F at 1.91–2.08 Å
Co ×4; neighbours 5 O at 2.08–2.14 Å, 1 F at 2.16 Å
Co ×4; neighbours 6 O at 2.08–2.17 Å
O ×4; neighbours 1 Li at 2.07 Å, 5 Co at 2.08–2.17 Å
O ×4; neighbours 6 Co at 2.08–2.16 Å
F ×4; neighbours 5 Li at 1.91–2.08 Å, 1 Co at 2.16 Å
F ×2; neighbours 6 Li at 1.96–2.08 Å
Volume 126.2 Å³ per formula unit, formation energy -28.40 eV per formula unit

Li2CoOF3
Space group Cc (No. 9), 28 atoms in the conventional cell
Cell: a = 8.960 Å, b = 5.319 Å, c = 5.870 Å, β = 91.82 °
Li ×4; neighbours 4 F at 1.85–1.98 Å, 1 O at 2.28 Å
Li ×4; neighbours 5 F at 1.99–2.15 Å, 1 O at 2.33 Å
Co ×4; neighbours 2 O at 1.74–1.85 Å, 3 F at 1.94–2.03 Å
O ×4; neighbours 2 Co at 1.74–1.85 Å, 2 Li at 2.28–2.33 Å
F ×4; neighbours 3 Li at 1.85–2.15 Å, 1 Co at 2.01 Å
F ×4; neighbours 1 Co at 1.94 Å, 3 Li at 1.98–2.00 Å
F ×4; neighbours 3 Li at 1.94–2.10 Å, 1 Co at 2.03 Å
Volume 69.9 Å³ per formula unit, formation energy -16.86 eV per formula unit

Li7CoO3F3
Space group P1 (No. 1), 14 atoms in the conventional cell
Cell: a = 5.210 Å, b = 5.488 Å, c = 5.674 Å, α = 64.51 °, β = 68.56 °, γ = 62.80 °
Li ×1; neighbours 1 F at 1.80 Å, 3 O at 1.94–2.05 Å
Li ×1; neighbours 2 F at 1.84 Å, 2 O at 1.90–2.03 Å
Li ×1; neighbours 2 F at 1.96–2.04 Å, 3 O at 2.13–2.24 Å
Li ×1; neighbours 3 O at 1.95–2.08 Å, 1 F at 2.01 Å
Li ×1; neighbours 2 O at 1.82–1.90 Å, 2 F at 1.84–1.86 Å
Li ×1; neighbours 2 F at 1.84 Å, 2 O at 1.84–2.08 Å
Li ×1; neighbours 2 F at 1.82–2.01 Å, 2 O at 1.91 Å
Co ×1; neighbours 3 O at 1.93–2.00 Å, 1 F at 2.18 Å
O ×1; neighbours 5 Li at 1.82–2.15 Å, 1 Co at 1.93 Å
O ×1; neighbours 6 Li at 1.90–2.24 Å, 1 Co at 2.00 Å
O ×1; neighbours 6 Li at 1.90–2.13 Å, 1 Co at 1.99 Å
F ×1; neighbours 4 Li at 1.80–2.04 Å
F ×1; neighbours 4 Li at 1.84–1.96 Å
F ×1; neighbours 4 Li at 1.84–2.01 Å, 1 Co at 2.18 Å
Volume 127.3 Å³ per formula unit, formation energy -32.73 eV per formula unit